T4I6O in P6_3mc (No. 186): T = Ca, Sr and Ba (computed, ±0.03 eV per atom)

compound  a (Å)   c (Å)  volume per formula unit (Å³)  T–O distance (Å)  energy of formation (eV per formula unit)
Ca4I6O    10.111  7.668  339.5                         2.23              -22.62
Sr4I6O    10.403  8.039  376.7                         2.38              -24.26
Ba4I6O    10.805  8.406  425.0                         2.52              -25.54

Z4PtO6 in R-3c (No. 167): Z = Ca, Sr and Ba (±0.03 eV/atom)

compound  a (Å)   c (Å)   volume per formula unit (Å³)  energy of formation (eV/atom)
Ca4PtO6   9.287   11.195  139.4                         -2.618
Sr4PtO6   9.692   11.855  160.7                         -2.551
Ba4PtO6   10.168  12.626  188.4                         -2.434